Crystal structures of MgAsNO10 (calculated, from a machine-learned potential, ±8 kJ/mol)

a) P1, 170.6 Å³ per formula unit, relative energy 0.0 kJ/mol; a = 4.733 Å, b = 4.917 Å, c = 15.914 Å, α = 95.3 °, β = 95.8 °, γ = 110.7 °
   Mg: 5 O at 1.89–2.30 Å
   As: 4 O at 1.62–1.81 Å
   N: 2 O at 1.18–1.21 Å
   O: 0 to 2 O at 1.32–1.50 Å, 0 to 1 As at 1.62–1.81 Å, 0 to 1 Mg at 1.89–2.30 Å, 0 to 1 N at 1.18–1.21 Å

b) P1, 208.7 Å³ per formula unit, relative energy 82.3 kJ/mol; a = 6.265 Å, b = 6.726 Å, c = 10.452 Å, α = 74.9 °, β = 79.7 °, γ = 83.8 °
   Mg: 6 O at 1.94–2.50 Å
   As: 3 O at 1.65–2.02 Å
   N: 2 O at 1.17–1.42 Å
   O: 0 to 1 As at 1.65–2.02 Å, 0 to 1 Mg at 1.94–2.50 Å, 0 to 2 O at 1.21–1.50 Å, 0 to 1 N at 1.17–1.42 Å


Crystal structures of MgAu2 (±0.5 kcal/mol)

1) Cmcm, 50.6 Å³ per formula unit, energy above the lowest 0.5 kcal/mol
   Mg: 10 Au at 2.79–2.94 Å, 2 Mg at 3.11 Å
   Au: 5 Mg at 2.79–2.94 Å, 7 Au at 2.83–3.06 Å

2) Cmcm, 50.3 Å³ per formula unit, energy above the lowest 0.0 kcal/mol
   Mg: 10 Au at 2.78–2.89 Å, 2 Mg at 3.14 Å
   Au: 4 Mg at 2.78–2.84 Å, 8 Au at 2.82–3.04 Å
   Au: 6 Au at 2.82–3.04 Å, 6 Mg at 2.83–2.89 Å

3) Immm, 50.8 Å³ per formula unit, energy above the lowest 0.9 kcal/mol
   Mg: 10 Au at 2.79–3.00 Å, 4 Mg at 3.33–3.45 Å
   Au: 5 Mg at 2.79–3.00 Å, 7 Au at 2.85–3.33 Å


Crystal structures of MgAu2Al (±0.6 kcal/mol)

1) Fm-3m, 65.2 Å³ per formula unit, relative energy 0.0 kcal/mol; a = 6.388 Å
   Mg (0.500, 0.000, 0.000): 8 Au at 2.77 Å, 6 Al at 3.19 Å
   Al (0.000, 0.000, 0.000): 8 Au at 2.77 Å, 6 Mg at 3.19 Å
   Au (0.750, 0.750, 0.750): 4 Mg at 2.77 Å, 4 Al at 2.77 Å, 6 Au at 3.19 Å

2) Cm, 66.1 Å³ per formula unit, relative energy 2.9 kcal/mol; a = 9.222 Å, b = 3.308 Å, c = 4.482 Å, β = 104.7 °
   Mg (0.004, 0.000, 0.044): 7 Au at 2.67–2.81 Å, 4 Al at 3.00–3.18 Å, 2 Mg at 3.31 Å
   Al (0.242, 0.000, 0.696): 7 Au at 2.67–2.82 Å, 4 Mg at 3.00–3.18 Å
   Au (0.246, 0.500, 0.208): 3 Mg at 2.67–2.72 Å, 4 Al at 2.75–2.82 Å, 6 Au at 2.99–3.31 Å
   Au (0.007, 0.500, 0.552): 3 Al at 2.67 Å, 4 Mg at 2.76–2.81 Å, 6 Au at 2.99–3.31 Å


Crystal structures of MgAu2V2S4 (±6 kJ/mol)

1) P3m1, 148.9 Å³ per formula unit, relative energy 0.0 kJ/mol; a = 3.202 Å, c = 16.770 Å
   Mg: 3 S at 2.67 Å
   V: 6 S at 2.34–2.39 Å
   Au: 1 to 2 S at 2.31–2.48 Å
   S: 3 V at 2.34–2.39 Å, 0 to 3 Mg at 2.67 Å, 0 to 1 Au at 2.31–2.48 Å
2) P3m1, 149.3 Å³ per formula unit, relative energy 7.5 kJ/mol; a = 3.203 Å, c = 16.804 Å
   Mg: 3 S at 2.70 Å
   V: 6 S at 2.34–2.39 Å
   Au: 1 to 2 S at 2.31–2.48 Å
   S: 3 V at 2.34–2.39 Å, 0 to 1 Au at 2.31–2.48 Å, 0 to 3 Mg at 2.70 Å